## Crystal structures (calculated, machine-learned potential, ±0.7 kcal/mol per atom)

Rb2KFeF6
Space group Fm-3m (No. 225), 40 atoms in the conventional cell
Cell: a = 8.807 Å
K ×4; neighbours 6 F at 2.48 Å
Rb ×8; neighbours 12 F at 3.13 Å
Fe ×4; neighbours 6 F at 1.93 Å
F ×24; neighbours 1 Fe at 1.93 Å, 1 K at 2.48 Å, 4 Rb at 3.13 Å
Volume 170.8 Å³ per formula unit, formation energy -676 kcal/mol
Same arrangement of atoms: Sr2EuCrO6, Ba2NdRuO6, Sr2CoCeO6, Ba2YIrO6

---

K2TlFeF6
Space group Fm-3m (No. 225), 40 atoms in the conventional cell
Cell: a = 8.962 Å
K ×8; neighbours 12 F at 3.18 Å
Tl ×4; neighbours 6 F at 2.56 Å
Fe ×4; neighbours 6 F at 1.92 Å
F ×24; neighbours 1 Fe at 1.92 Å, 1 Tl at 2.56 Å, 4 K at 3.18 Å
Volume 180.0 Å³ per formula unit, formation energy -594 kcal/mol
Same arrangement of atoms: RbK2IrF6, Ba2SrWO6